Crystal structure (calculated, ±0.03 eV per atom)

CrPO4
Space group Pnma (No. 62), 24 atoms in the conventional cell
Cell: a = 8.579 Å, b = 6.245 Å, c = 4.642 Å
Cr ×4 at 0.5000 0.5000 0.5000; neighbours 6 O at 1.91–2.08 Å
P ×4 at 0.6770 0.2500 0.9786; neighbours 4 O at 1.50–1.57 Å
O ×4 at 0.6408 0.7500 0.4424; neighbours 1 P at 1.57 Å, 2 Cr at 1.99 Å
O ×4 at 0.6183 0.2500 0.2983; neighbours 1 P at 1.57 Å, 2 Cr at 2.08 Å
O ×8 at 0.6227 0.0465 0.8369; neighbours 1 P at 1.50 Å, 1 Cr at 1.91 Å
Volume 62.2 Å³ per formula unit, formation energy -14.81 eV per formula unit

---

Crystal structures (±0.03 eV/atom)

BeO
Space group P1 (No. 1), 100 atoms in the conventional cell
Cell: a = 8.888 Å, b = 9.299 Å, c = 10.999 Å, α = 86.07 °, β = 86.76 °, γ = 87.48 °
Be: neighbours 3 to 4 O at 1.47–1.92 Å
O: neighbours 3 to 4 Be at 1.47–1.92 Å
Volume 18.1 Å³ per formula unit, formation energy -2.834 eV/atom

CaCeAl2FeSi3O13
Space group P2_1/m (No. 11), 42 atoms in the conventional cell
Cell: a = 8.845 Å, b = 5.613 Å, c = 10.286 Å, β = 114.63 °
Ca ×2; neighbours 9 O at 2.31–3.04 Å
Ce ×2; neighbours 10 O at 2.25–3.03 Å
Al ×2; neighbours 6 O at 1.81–1.99 Å
Al ×2; neighbours 6 O at 1.82–1.97 Å
Fe ×2; neighbours 6 O at 1.90–2.26 Å
Si ×2; neighbours 4 O at 1.58–1.64 Å
Si ×2; neighbours 4 O at 1.61–1.63 Å
Si ×2; neighbours 4 O at 1.61–1.66 Å
O ×4; neighbours 1 Si at 1.64 Å, 1 Al at 1.93 Å, 1 Fe at 2.26 Å, 1 Ca at 2.43 Å
O ×4; neighbours 1 Si at 1.64 Å, 1 Fe at 2.01 Å, 2 Ce at 2.58–2.84 Å
O ×4; neighbours 1 Si at 1.61 Å, 1 Al at 1.90 Å, 1 Ca at 2.31 Å, 1 Ce at 2.60 Å
O ×2; neighbours 2 Al at 1.81 Å, 1 Fe at 1.90 Å
O ×2; neighbours 1 Si at 1.66 Å, 2 Al at 1.99 Å, 1 Ca at 2.47 Å
O ×2; neighbours 1 Si at 1.61 Å, 2 Al at 1.97 Å, 1 Ca at 2.95 Å
O ×2; neighbours 1 Si at 1.58 Å, 1 Ce at 2.32 Å, 1 Ca at 2.36 Å
O ×2; neighbours 1 Si at 1.61 Å, 1 Fe at 1.92 Å, 2 Ce at 3.03 Å
O ×2; neighbours 2 Si at 1.63 Å, 2 Ca at 3.04 Å
O ×2; neighbours 2 Al at 1.82 Å, 1 Ce at 2.25 Å
Volume 232.1 Å³ per formula unit, formation energy -3.237 eV/atom

AgGdS2
Space group P4_32_12 (No. 96), 32 atoms in the conventional cell
Cell: a = 7.674 Å, c = 12.301 Å
Gd ×8; neighbours 6 S at 2.74–2.77 Å
Ag ×8; neighbours 4 S at 2.50–2.89 Å
S ×8; neighbours 2 Ag at 2.51–2.75 Å, 3 Gd at 2.74–2.76 Å
S ×8; neighbours 2 Ag at 2.50–2.89 Å, 3 Gd at 2.74–2.77 Å
Volume 90.6 Å³ per formula unit, formation energy -1.524 eV/atom
Same arrangement of atoms: AgDyS2, AgSmS2